Relaxed crystal structures (computed, machine-learned potential, ±1.5 kcal/mol per atom)

### LiZn2Ti2P2O10
Space group P1 (No. 1), 17 atoms in the conventional cell
Cell: a = 5.259 Å, b = 5.666 Å, c = 7.175 Å, α = 106.77 °, β = 108.36 °, γ = 95.65 °
Li ×1 at 0.0184 0.9164 0.2111; neighbours 4 O at 1.92–2.02 Å
Ti ×1 at 0.5550 0.0124 0.5034; neighbours 6 O at 2.06–2.30 Å
Ti ×1 at 0.4720 0.9906 0.9875; neighbours 6 O at 1.85–2.27 Å
Zn ×1 at 0.2532 0.3425 0.7124; neighbours 4 O at 1.88–2.08 Å
Zn ×1 at 0.7048 0.5799 0.2569; neighbours 4 O at 1.90–2.01 Å
P ×1 at 0.8242 0.6310 0.7524; neighbours 4 O at 1.53–1.55 Å
P ×1 at 0.1660 0.3955 0.2492; neighbours 4 O at 1.52–1.55 Å
O ×1 at 0.5742 0.6338 0.8226; neighbours 1 P at 1.55 Å, 1 Zn at 2.01 Å, 1 Ti at 2.24 Å
O ×1 at 0.7747 0.7187 0.5642; neighbours 1 P at 1.53 Å, 1 Zn at 2.01 Å, 1 Ti at 2.18 Å
O ×1 at 0.3451 0.3315 0.1145; neighbours 1 P at 1.55 Å, 1 Zn at 2.01 Å, 1 Ti at 2.15 Å
O ×1 at 0.2492 0.2575 0.4091; neighbours 1 P at 1.55 Å, 1 Li at 2.02 Å, 1 Zn at 2.08 Å, 1 Ti at 2.30 Å
O ×1 at 0.2026 0.6803 0.3415; neighbours 1 P at 1.52 Å, 1 Li at 2.00 Å, 1 Ti at 2.24 Å
O ×1 at 0.8585 0.2949 0.1219; neighbours 1 P at 1.54 Å, 1 Zn at 2.01 Å, 1 Ti at 2.27 Å
O ×1 at 0.8763 0.3593 0.6863; neighbours 1 P at 1.55 Å, 1 Zn at 1.95 Å, 1 Ti at 2.21 Å
O ×1 at 0.0749 0.8006 0.9384; neighbours 1 P at 1.53 Å, 1 Li at 2.00 Å, 1 Ti at 2.13 Å
O ×1 at 0.6623 0.9007 0.2329; neighbours 1 Zn at 1.90 Å, 1 Li at 1.92 Å, 2 Ti at 1.97–2.13 Å
O ×1 at 0.4063 0.0634 0.7431; neighbours 2 Ti at 1.85–2.06 Å, 1 Zn at 1.88 Å
Volume 190.0 Å³ per formula unit, formation energy -964 kcal/mol

### MgMo2W2Te2Se4S2
Space group Cm (No. 8), 26 atoms in the conventional cell
Cell: a = 5.724 Å, b = 3.305 Å, c = 39.195 Å, β = 92.85 °
Mg ×2 at 0.5866 0.5000 0.6155; neighbours 1 S at 2.65 Å, 1 Se at 2.90 Å
Te ×2 at 0.0296 0.5000 0.9552; neighbours 3 Mo at 2.68 Å, 6 Te at 3.30 Å
Te ×2 at 0.9970 0.5000 0.8590; neighbours 3 Mo at 2.68 Å, 6 Te at 3.30 Å
Mo ×2 at 0.6800 0.5000 0.9072; neighbours 6 Te at 2.68 Å, 6 Mo at 3.30 Å
Mo ×2 at 0.7155 0.0000 0.5093; neighbours 6 S at 2.43 Å
W ×2 at 0.9581 0.5000 0.7322; neighbours 6 Se at 2.53 Å
W ×2 at 0.4893 0.5000 0.3498; neighbours 6 Se at 2.53 Å
Se ×2 at 0.6103 0.5000 0.6897; neighbours 3 W at 2.53 Å, 1 Mg at 2.90 Å
Se ×2 at 0.6415 0.0000 0.3074; neighbours 3 W at 2.53 Å
Se ×2 at 0.6392 0.5000 0.7747; neighbours 3 W at 2.53 Å
Se ×2 at 0.6704 0.0000 0.3923; neighbours 3 W at 2.53 Å
S ×2 at 0.5620 0.5000 0.5479; neighbours 3 Mo at 2.43 Å, 1 Mg at 2.65 Å
S ×2 at 0.5357 0.5000 0.4708; neighbours 3 Mo at 2.43 Å
Volume 370.3 Å³ per formula unit, formation energy -157 kcal/mol

### SiO2
Space group P4_2/mbc (No. 135), 48 atoms in the conventional cell
Cell: a = 9.722 Å, c = 8.295 Å
Si ×16 at 0.1712 0.1204 0.3127; neighbours 4 O at 1.60 Å
O ×8 at 0.6469 0.3470 0.5000; neighbours 2 Si at 1.60 Å
O ×16 at 0.0440 0.1805 0.2100; neighbours 2 Si at 1.61 Å
O ×8 at 0.3108 0.1892 0.2500; neighbours 2 Si at 1.60 Å
Volume 49.0 Å³ per formula unit, formation energy -219 kcal/mol

### Pd3Sb
Space group Pm-3m (No. 221), 4 atoms in the conventional cell
Cell: a = 3.975 Å
Sb ×1 at 0.5000 0.5000 0.5000; neighbours 12 Pd at 2.81 Å
Pd ×3 at 0.5000 0.0000 0.0000; neighbours 4 Sb at 2.81 Å, 8 Pd at 2.81 Å
Volume 62.8 Å³ per formula unit, formation energy -42 kcal/mol
Same arrangement of atoms: LiAg3, Sr3Mg, Rb3Os, OsIr3

### Li7Co3Mn2O12
Space group C2/m (No. 12), 48 atoms in the conventional cell
Cell: a = 9.495 Å, b = 8.416 Å, c = 4.869 Å, β = 99.95 °
Li ×8 at 0.2528 0.3359 0.2639; neighbours 6 O at 1.99–2.16 Å
Li ×4 at 0.7452 0.5000 0.2615; neighbours 6 O at 1.99–2.14 Å
Li ×2 at 0.0000 0.0000 0.5000; neighbours 6 O at 2.02 Å
Mn ×4 at 0.0000 0.8342 0.0000; neighbours 6 O at 1.89–1.92 Å, 1 Mn at 2.79 Å
Co ×2 at 0.0000 0.5000 0.0000; neighbours 6 O at 1.91 Å
Co ×4 at 0.0000 0.3328 0.5000; neighbours 6 O at 1.91 Å
O ×8 at 0.1136 0.8239 0.3582; neighbours 1 Mn at 1.89 Å, 1 Co at 1.91 Å, 4 Li at 1.99–2.05 Å
O ×4 at 0.1087 0.5000 0.3684; neighbours 3 Co at 1.91 Å, 3 Li at 2.07 Å
O ×8 at 0.1091 0.3332 0.8687; neighbours 2 Co at 1.91 Å, 1 Mn at 1.92 Å, 3 Li at 2.11–2.16 Å
O ×4 at 0.6149 0.5000 0.8939; neighbours 2 Mn at 1.90 Å, 4 Li at 1.99–2.10 Å
Volume 191.6 Å³ per formula unit, formation energy -1094 kcal/mol

### Th2NiSi3
Space group P-6m2 (No. 187), 6 atoms in the conventional cell
Cell: a = 4.085 Å, c = 8.091 Å
Th ×2 at 0.6667 0.3333 0.7451; neighbours 9 Si at 3.08–3.13 Å, 3 Ni at 3.08 Å, 8 Th at 3.97–4.13 Å
Si ×1 at 0.0000 0.0000 0.0000; neighbours 3 Si at 2.36 Å, 6 Th at 3.13 Å
Si ×1 at 0.3333 0.6667 0.5000; neighbours 3 Ni at 2.36 Å, 6 Th at 3.08 Å
Si ×1 at 0.3333 0.6667 0.0000; neighbours 3 Si at 2.36 Å, 6 Th at 3.13 Å
Ni ×1 at 0.0000 0.0000 0.5000; neighbours 3 Si at 2.36 Å, 6 Th at 3.08 Å
Volume 116.9 Å³ per formula unit, formation energy -114 kcal/mol
Same arrangement of atoms: Nd2NiGe3, Ce2CuGe3, La2CuSi3, Nd2CoSi3